Distance from A to its nearest neighbours in Å of AFe4X12, Im-3 (calculated)

| A \ X | P | As | Sb |
| --- | --- | --- | --- |
| La | 3.00 | 3.14 | 3.40 |
| Ce | 2.97 | 3.12 | 3.38 |
| Pr | 2.98 | 3.12 | 3.38 |
| Nd | 2.98 | 3.12 | 3.38 |
| Yb | 2.97 |  | 3.39 |

---

Crystal structures (±0.05 eV/atom)

### LuFe2Si2
Space group I4/mmm (No. 139), 10 atoms in the conventional cell
Cell: a = 3.879 Å, c = 9.682 Å
Lu ×2; neighbours 10 Si at 3.00–3.62 Å, 8 Fe at 3.10 Å, 4 Lu at 3.88 Å
Fe ×4; neighbours 4 Si at 2.28 Å, 4 Fe at 2.74 Å, 4 Lu at 3.10 Å
Si ×4; neighbours 4 Fe at 2.28 Å, 1 Si at 2.44 Å, 5 Lu at 3.00–3.62 Å
Volume 72.8 Å³ per formula unit, formation energy -0.612 eV/atom
Same arrangement of atoms: ThFe2Si2, NpCo2Ge2, LaCu2Si2, DyNi2Ge2

---

### Mg15Fe
Space group P-6m2 (No. 187), 16 atoms in the conventional cell
Cell: a = 6.283 Å, c = 10.128 Å
Mg ×1; neighbours 12 Mg at 3.14–3.17 Å
Mg ×3; neighbours 10 Mg at 3.05–3.17 Å, 2 Fe at 3.14 Å
Mg ×3; neighbours 12 Mg at 3.10–3.21 Å
Mg ×6; neighbours 1 Fe at 3.01 Å, 11 Mg at 3.05–3.22 Å
Mg ×2; neighbours 12 Mg at 3.10–3.14 Å
Fe ×1; neighbours 12 Mg at 3.01–3.14 Å
Volume 346.3 Å³ per formula unit, formation energy 0.071 eV/atom
Same arrangement of atoms: Mg15Al, Mg15Zr

---

### Mg149Fe
Space group P-6m2 (No. 187), 150 atoms in the conventional cell
Cell: a = 15.857 Å, c = 15.542 Å
Mg ×6; neighbours 12 Mg at 3.16–3.25 Å
Mg ×6; neighbours 11 Mg at 3.04–3.25 Å, 1 Fe at 3.06 Å
Mg ×3; neighbours 12 Mg at 3.16–3.20 Å
Mg ×3; neighbours 12 Mg at 3.17 Å
Mg ×3; neighbours 12 Mg at 3.16–3.22 Å
Mg ×3; neighbours 12 Mg at 3.16–3.19 Å
Mg ×6; neighbours 1 Fe at 3.06 Å, 11 Mg at 3.06–3.24 Å
Mg ×12; neighbours 12 Mg at 3.16–3.21 Å
Mg ×6; neighbours 12 Mg at 3.16–3.19 Å
Mg ×12; neighbours 12 Mg at 3.16–3.18 Å
Mg ×2; neighbours 12 Mg at 3.17 Å
Mg ×6; neighbours 12 Mg at 3.17 Å
Mg ×6; neighbours 12 Mg at 3.16–3.18 Å
Mg ×12; neighbours 12 Mg at 3.15–3.24 Å
Mg ×2; neighbours 12 Mg at 3.16–3.20 Å
Mg ×12; neighbours 12 Mg at 3.17 Å
Mg ×6; neighbours 12 Mg at 3.17 Å
Mg ×6; neighbours 12 Mg at 3.17 Å
Mg ×6; neighbours 12 Mg at 3.17 Å
Mg ×6; neighbours 12 Mg at 3.17 Å
Mg ×3; neighbours 12 Mg at 3.17–3.19 Å
Mg ×3; neighbours 12 Mg at 3.17–3.19 Å
Mg ×6; neighbours 12 Mg at 3.17 Å
Mg ×6; neighbours 12 Mg at 3.17–3.19 Å
Mg ×1; neighbours 12 Mg at 3.17 Å
Mg ×3; neighbours 12 Mg at 3.17 Å
Mg ×3; neighbours 12 Mg at 3.17 Å
Fe ×1; neighbours 12 Mg at 3.06 Å
Volume 3384.1 Å³ per formula unit, formation energy 0.007 eV/atom
Same arrangement of atoms: Mg149Hg, LiMg149, CaMg149, Mg149Er

---

### MgMn3FeO8
Space group Cm (No. 8), 26 atoms in the conventional cell
Cell: a = 10.231 Å, b = 5.717 Å, c = 5.824 Å, β = 124.04 °
Mg ×2; neighbours 4 O at 1.95–1.99 Å
Mn ×4; neighbours 6 O at 1.86–1.97 Å, 1 Mn at 2.79 Å
Mn ×2; neighbours 6 O at 1.91–2.18 Å
Fe ×2; neighbours 6 O at 1.99–2.05 Å
O ×2; neighbours 3 Mn at 1.95–2.17 Å, 1 Mg at 1.98 Å
O ×4; neighbours 2 Mn at 1.94–1.97 Å, 1 Mg at 1.95 Å, 1 Fe at 2.02 Å
O ×2; neighbours 2 Mn at 1.97 Å, 1 Mg at 1.99 Å, 1 Fe at 2.02 Å
O ×4; neighbours 2 Mn at 1.86–1.91 Å, 1 Fe at 1.99 Å
O ×2; neighbours 2 Mn at 1.88 Å, 1 Fe at 2.05 Å
O ×2; neighbours 3 Mn at 1.86–2.18 Å
Volume 141.1 Å³ per formula unit, formation energy -2.011 eV/atom

---

Crystal structures (±5 kJ/mol per atom)

### FeRh2Zn
Space group Fm-3m (No. 225), 16 atoms in the conventional cell
Cell: a = 5.954 Å
Zn ×4 at 0.5000 0.5000 0.0000
Fe ×4 at 0.0000 0.5000 0.0000
Rh ×8 at 0.7500 0.2500 0.2500
Volume 52.8 Å³ per formula unit, formation energy -125 kJ/mol
Same arrangement of atoms: ZrTaTc2, ZrCu2Al, ScVRu2, Rh2CdIn

### FeRu
Space group P-6m2 (No. 187), 2 atoms in the conventional cell
Cell: a = 2.633 Å, c = 4.096 Å
Fe ×1 at 0.6667 0.3333 0.5000
Ru ×1 at 0.3333 0.6667 0.0000
Volume 24.6 Å³ per formula unit, formation energy 34 kJ/mol
Same arrangement of atoms: SmTh, RuOs, AgZn, NbNi

### TaFeRu2
Space group Fm-3m (No. 225), 16 atoms in the conventional cell
Cell: a = 6.131 Å
Ta ×4 at 0.5000 0.5000 0.0000
Fe ×4 at 0.5000 0.5000 0.5000
Ru ×8 at 0.2500 0.2500 0.7500
Volume 57.6 Å³ per formula unit, formation energy -95 kJ/mol
Same arrangement of atoms: Pm2OsAg, MnIr2Ga, ScPd2Zn, NaPdTl2